## Relaxed crystal structure (calculated, machine-learned potential, ±0.03 eV/atom)

### Bi19S27I3
Space group R-3 (No. 148), 294 atoms in the conventional cell
Cell: a = 26.780 Å, c = 12.028 Å
Bi ×18 at 0.1176 0.9376 0.5870; neighbours 6 S at 2.64–3.12 Å
Bi ×18 at 0.1222 0.9538 0.2490; neighbours 8 S at 2.64–3.32 Å
Bi ×18 at 0.1175 0.9358 0.9142; neighbours 6 S at 2.63–3.08 Å
Bi ×3 at 0.0000 0.0000 0.5000; neighbours 6 S at 2.88 Å
Bi ×3 at 0.0000 0.0000 0.0000; neighbours 6 S at 2.88 Å
Bi ×18 at 0.4220 0.4563 0.0771; neighbours 5 S at 2.59–3.01 Å, 2 I at 3.52–3.60 Å
Bi ×18 at 0.4238 0.4546 0.4141; neighbours 5 S at 2.58–2.91 Å, 2 I at 3.52–3.56 Å
Bi ×18 at 0.4221 0.4572 0.7570; neighbours 5 S at 2.58–3.01 Å, 2 I at 3.54–3.62 Å
S ×18 at 0.3835 0.6009 0.7497; neighbours 4 Bi at 2.64–3.08 Å
S ×18 at 0.3847 0.6048 0.4160; neighbours 3 Bi at 2.64–2.74 Å
S ×18 at 0.3835 0.6007 0.0845; neighbours 4 Bi at 2.67–3.03 Å
S ×18 at 0.1756 0.8938 0.4178; neighbours 5 Bi at 2.59–3.32 Å
S ×18 at 0.1744 0.8947 0.0821; neighbours 5 Bi at 2.58–3.27 Å
S ×18 at 0.1739 0.8936 0.7500; neighbours 5 Bi at 2.58–3.05 Å
S ×18 at 0.3799 0.4959 0.9179; neighbours 3 Bi at 2.69–2.91 Å
S ×18 at 0.3759 0.4912 0.5816; neighbours 4 Bi at 2.63–3.17 Å
S ×18 at 0.3772 0.4915 0.2503; neighbours 4 Bi at 2.66–3.21 Å
I ×18 at 0.3335 0.0003 0.4165; neighbours 6 Bi at 3.52–3.62 Å
Volume 1245.0 Å³ per formula unit, formation energy -0.309 eV/atom